Median bond lengths in relaxed crystals (calculated)

bond  neighbours  average length, median (Å)  average length, middle 80% (Å)  crystals  example
Zn–O  6           2.10                        2.05–2.14                       1196      ZnFe2P4O14
Cd–O  6           2.29                        2.21–2.35                       447       RbCd4V3O12
Hg–O  6           2.35                        2.26–2.53                       37        CuHgO3


Mixtures of solids and their lowest-energy products at 0 K

2 ZnO + U = 2 Zn + UO2   -385 ± 10 kJ/mol
ErI3 + EuI2: no products of lower energy found
GeI2 + TmI3: no products of lower energy found


Median bond lengths in relaxed crystals

bond: Zn–O, Cd–O, Hg–O
neighbours: 8, 8, 8
average length, median (Å): 2.28, 2.42, 2.45
average length, middle 80% (Å): 2.25–2.31, 2.38–2.46, 2.35–2.48
crystals: 9, 42, 4
example: Zn3Fe2Si3O12, CdFe2O4, HgPd2P2O8


Mixtures of solids and their lowest-energy products at 0 K

ZnO + CrO3 → ZnCrO4   -13 ± 2 kcal/mol
3 OsBr4 + 4 Cr → 3 Os + 4 CrBr3   -328 ± 9 kcal/mol
BiBr3 + Tm → Bi + TmBr3   -124 ± 2 kcal/mol
XeF6 + SbF5 → XeSbF11   -21 ± 2 kcal/mol
11 Sr3N2 + 33 Zn → 6 Sr2N + 5 SrZn5 + 8 Sr2ZnN2   -241 ± 80 kcal/mol
TiBr4 + 2 Sr → Ti + 2 SrBr2   -195 ± 3 kcal/mol
SrCl2 + Lu: no products of lower energy found
TbBr3 + SiBr4: no products of lower energy found